Relaxed crystal structures (calculated, ±1.2 kcal/mol per atom)

Dy2CoAl3
Space group R-3m (No. 166), 18 atoms in the conventional cell
Cell: a = 5.445 Å, c = 13.025 Å
Dy ×6; neighbours 9 Al at 3.12–3.18 Å, 3 Co at 3.19 Å, 4 Dy at 3.28–3.32 Å
Al ×9; neighbours 2 Co at 2.68 Å, 4 Al at 2.72 Å, 6 Dy at 3.12–3.18 Å
Co ×3; neighbours 6 Al at 2.68 Å, 6 Dy at 3.19 Å
Volume 111.5 Å³ per formula unit, formation energy -69 kcal/mol

---

Dy2Co3Al
Space group R-3m (No. 166), 18 atoms in the conventional cell
Cell: a = 5.290 Å, c = 11.905 Å
Dy ×6; neighbours 9 Co at 2.90–3.04 Å, 4 Dy at 3.01–3.20 Å, 3 Al at 3.09 Å
Al ×3; neighbours 6 Co at 2.50 Å, 6 Dy at 3.09 Å
Co ×9; neighbours 2 Al at 2.50 Å, 4 Co at 2.65 Å, 6 Dy at 2.90–3.04 Å
Volume 96.2 Å³ per formula unit, formation energy -44 kcal/mol

---

Dy2Co2Al
Space group Immm (No. 71), 10 atoms in the conventional cell
Cell: a = 4.022 Å, b = 5.454 Å, c = 8.376 Å
Dy ×4; neighbours 6 Co at 2.90 Å, 4 Al at 3.19–3.22 Å, 7 Dy at 3.42–4.02 Å
Al ×2; neighbours 4 Co at 2.52 Å, 8 Dy at 3.19–3.22 Å
Co ×4; neighbours 2 Co at 2.43–3.02 Å, 2 Al at 2.52 Å, 6 Dy at 2.90 Å
Volume 91.9 Å³ per formula unit, formation energy -45 kcal/mol

---

CoDy3AlS7
Space group P6_3 (No. 173), 24 atoms in the conventional cell
Cell: a = 9.556 Å, c = 6.042 Å
Dy ×6; neighbours 8 S at 2.74–3.69 Å
Al ×2; neighbours 4 S at 2.21–2.23 Å
Co ×2; neighbours 6 S at 2.45–2.53 Å
S ×6; neighbours 2 Co at 2.45–2.53 Å, 4 Dy at 2.74–3.69 Å
S ×6; neighbours 1 Al at 2.23 Å, 3 Dy at 2.75–2.95 Å
S ×2; neighbours 1 Al at 2.21 Å, 3 Dy at 2.74 Å
Volume 238.9 Å³ per formula unit, formation energy -517 kcal/mol

---

Er2Co3Al
Space group R-3m (No. 166), 18 atoms in the conventional cell
Cell: a = 5.246 Å, c = 11.948 Å
Er ×6; neighbours 9 Co at 2.90–3.02 Å, 4 Er at 3.01–3.18 Å, 3 Al at 3.07 Å
Al ×3; neighbours 6 Co at 2.50 Å, 6 Er at 3.07 Å
Co ×9; neighbours 2 Al at 2.50 Å, 4 Co at 2.62 Å, 6 Er at 2.90–3.02 Å
Volume 94.9 Å³ per formula unit, formation energy -47 kcal/mol

---

Er2CoAl3
Space group P6_3/mmc (No. 194), 12 atoms in the conventional cell
Cell: a = 5.446 Å, c = 8.499 Å
Er ×4; neighbours 9 Al at 3.06–3.18 Å, 3 Co at 3.18 Å, 4 Er at 3.28 Å
Al ×6; neighbours 2 Co at 2.62 Å, 4 Al at 2.65–2.79 Å, 6 Er at 3.06–3.18 Å
Co ×2; neighbours 6 Al at 2.62 Å, 6 Er at 3.18 Å
Volume 109.1 Å³ per formula unit, formation energy -77 kcal/mol

---

Er3CoAl3Ge2
Space group P-62m (No. 189), 9 atoms in the conventional cell
Cell: a = 6.833 Å, c = 4.116 Å
Er ×3; neighbours 2 Co at 2.77–4.07 Å, 4 Ge at 2.92 Å, 6 Al at 3.16–3.24 Å, 6 Er at 3.60–4.12 Å
Al ×3; neighbours 2 Co at 2.58 Å, 2 Al at 2.71 Å, 2 Ge at 2.71 Å, 6 Er at 3.16–3.24 Å
Co ×1; neighbours 6 Al at 2.58 Å, 6 Er at 2.77–4.07 Å
Ge ×2; neighbours 3 Al at 2.71 Å, 6 Er at 2.92 Å
Volume 166.4 Å³ per formula unit, formation energy -171 kcal/mol

---

Na2CoAlF7
Space group C2/c (No. 15), 176 atoms in the conventional cell
Cell: a = 12.285 Å, b = 7.166 Å, c = 23.929 Å, β = 99.36 °
Na ×4; neighbours 8 F at 2.39–2.83 Å
Na ×8; neighbours 8 F at 2.26–2.86 Å
Na ×8; neighbours 8 F at 2.14–2.72 Å
Na ×4; neighbours 8 F at 2.36–2.83 Å
Na ×4; neighbours 8 F at 2.17–2.65 Å
Na ×4; neighbours 8 F at 2.38–2.79 Å
Al ×8; neighbours 6 F at 1.79–1.82 Å
Al ×4; neighbours 6 F at 1.78–1.81 Å
Al ×4; neighbours 6 F at 1.78–1.83 Å
Co ×8; neighbours 6 F at 2.00–2.02 Å
Co ×8; neighbours 6 F at 2.00–2.02 Å
F ×8; neighbours 1 Al at 1.79 Å, 1 Co at 2.00 Å, 2 Na at 2.57–2.67 Å
F ×8; neighbours 1 Al at 1.82 Å, 3 Na at 2.26–2.52 Å
F ×8; neighbours 1 Al at 1.79 Å, 3 Na at 2.14–2.47 Å
F ×8; neighbours 2 Co at 2.00 Å, 2 Na at 2.65–2.72 Å
F ×8; neighbours 1 Al at 1.79 Å, 1 Co at 2.01 Å, 2 Na at 2.54–2.66 Å
F ×8; neighbours 1 Al at 1.79 Å, 1 Co at 2.01 Å, 2 Na at 2.58–2.64 Å
F ×8; neighbours 1 Al at 1.78 Å, 1 Co at 2.01 Å, 2 Na at 2.59–2.83 Å
F ×8; neighbours 1 Al at 1.78 Å, 1 Co at 2.00 Å, 2 Na at 2.41–2.86 Å
F ×8; neighbours 1 Al at 1.81 Å, 1 Co at 2.02 Å, 2 Na at 2.61–2.83 Å
F ×8; neighbours 1 Al at 1.78 Å, 1 Co at 2.00 Å, 2 Na at 2.52–2.79 Å
F ×8; neighbours 1 Al at 1.82 Å, 3 Na at 2.17–2.49 Å
F ×8; neighbours 1 Al at 1.83 Å, 3 Na at 2.19–2.39 Å
F ×8; neighbours 1 Al at 1.80 Å, 1 Co at 2.02 Å, 2 Na at 2.56–2.61 Å
F ×8; neighbours 2 Co at 2.01 Å, 2 Na at 2.53–2.66 Å
Volume 129.9 Å³ per formula unit, formation energy -811 kcal/mol